## Crystal structures (calculated, ±1.2 kcal/mol per atom)

### Mg3Mo12Se16
Space group P-1 (No. 2), 31 atoms in the conventional cell
Cell: a = 6.815 Å, b = 6.891 Å, c = 13.621 Å, α = 94.19 °, β = 93.55 °, γ = 97.25 °
Mg ×2 at 0.4732 0.5215 0.7310; neighbours 6 Se at 2.52–2.97 Å
Mg ×1 at 0.0000 0.5000 0.0000; neighbours 6 Se at 2.52–2.86 Å
Mo ×2 at 0.0726 0.9774 0.8803; neighbours 5 Se at 2.52–2.81 Å, 4 Mo at 2.66–2.71 Å
Mo ×2 at 0.7302 0.9336 0.7716; neighbours 5 Se at 2.57–2.68 Å, 4 Mo at 2.62–2.70 Å
Mo ×2 at 0.9514 0.2766 0.7889; neighbours 5 Se at 2.59–2.78 Å, 4 Mo at 2.62–2.71 Å
Mo ×2 at 0.0329 0.7541 0.7061; neighbours 5 Se at 2.53–2.77 Å, 4 Mo at 2.65–2.71 Å
Mo ×2 at 0.2531 0.1069 0.7255; neighbours 5 Se at 2.54–2.71 Å, 4 Mo at 2.64–2.68 Å
Mo ×2 at 0.9140 0.0513 0.6157; neighbours 5 Se at 2.54–2.66 Å, 4 Mo at 2.64–2.71 Å
Se ×2 at 0.7742 0.1409 0.9408; neighbours 4 Mo at 2.59–2.81 Å, 1 Mg at 2.78 Å
Se ×2 at 0.8388 0.6355 0.8528; neighbours 2 Mg at 2.52–2.90 Å, 4 Mo at 2.57–2.78 Å
Se ×2 at 0.2871 0.3194 0.8941; neighbours 3 Mo at 2.60–2.61 Å, 2 Mg at 2.86–2.97 Å
Se ×2 at 0.3606 0.8181 0.8193; neighbours 4 Mo at 2.52–2.68 Å, 1 Mg at 2.52 Å
Se ×2 at 0.6265 0.2175 0.6753; neighbours 4 Mo at 2.54–2.71 Å, 1 Mg at 2.54 Å
Se ×2 at 0.6987 0.7152 0.6047; neighbours 3 Mo at 2.56–2.62 Å, 1 Mg at 2.69 Å
Se ×2 at 0.1233 0.3937 0.6323; neighbours 4 Mo at 2.59–2.77 Å, 1 Mg at 2.68 Å
Se ×2 at 0.2204 0.8876 0.5659; neighbours 4 Mo at 2.53–2.66 Å
Volume 631.2 Å³ per formula unit, formation energy -521 kcal/mol

---

### MgMo3Se4
Space group P-1 (No. 2), 16 atoms in the conventional cell
Cell: a = 6.853 Å, b = 6.892 Å, c = 6.942 Å, α = 96.93 °, β = 97.45 °, γ = 91.92 °
Mg ×1 at 0.5000 0.0000 0.0000; neighbours 6 Se at 2.53–2.87 Å
Mg ×1 at 0.0000 0.5000 0.0000; neighbours 6 Se at 2.52–2.85 Å
Mo ×2 at 0.2402 0.5483 0.4171; neighbours 5 Se at 2.58–2.68 Å, 4 Mo at 2.61–2.67 Å
Mo ×2 at 0.4577 0.5860 0.7577; neighbours 5 Se at 2.59–2.78 Å, 4 Mo at 2.61–2.68 Å
Mo ×2 at 0.4228 0.2396 0.5311; neighbours 5 Se at 2.53–2.81 Å, 4 Mo at 2.65–2.68 Å
Se ×2 at 0.7228 0.1141 0.3661; neighbours 4 Mo at 2.60–2.81 Å, 1 Mg at 2.80 Å
Se ×2 at 0.1334 0.3654 0.6922; neighbours 1 Mg at 2.52 Å, 4 Mo at 2.53–2.68 Å
Se ×2 at 0.2088 0.2102 0.1901; neighbours 3 Mo at 2.60–2.64 Å, 2 Mg at 2.85–2.87 Å
Se ×2 at 0.3522 0.7064 0.1258; neighbours 2 Mg at 2.53–2.75 Å, 4 Mo at 2.59–2.78 Å
Volume 161.2 Å³ per formula unit, formation energy -143 kcal/mol

---

### Mg6MoSi
Space group Amm2 (No. 38), 16 atoms in the conventional cell
Cell: a = 4.779 Å, b = 6.033 Å, c = 10.496 Å
Mg ×4 at 0.0000 0.2599 0.0848; neighbours 1 Si at 2.77 Å, 8 Mg at 2.90–3.14 Å, 2 Mo at 2.98 Å
Mg ×2 at 0.0000 0.0000 0.3299; neighbours 10 Mg at 2.93–3.04 Å, 2 Si at 3.02 Å
Mg ×4 at 0.5000 0.7465 0.4200; neighbours 2 Mo at 2.90–3.15 Å, 8 Mg at 2.95–3.06 Å, 2 Si at 3.04 Å
Mg ×2 at 0.5000 0.0000 0.1684; neighbours 10 Mg at 2.93–3.05 Å, 2 Mo at 3.02 Å
Si ×2 at 0.0000 0.5000 0.3095; neighbours 2 Mo at 2.74 Å, 8 Mg at 2.77–3.04 Å
Mo ×2 at 0.5000 0.5000 0.1824; neighbours 2 Si at 2.74 Å, 10 Mg at 2.90–3.15 Å
Volume 151.3 Å³ per formula unit, formation energy 35 kcal/mol